## Polymorphs of Eu2Si2O7 (calculated, machine-learned potential, ±7 meV/atom)

A) Pnma, 145.4 Å³ per formula unit, energy above the lowest 0 meV/atom
   Eu: 7 O at 2.27–2.54 Å
   Si: 4 O at 1.60–1.67 Å
   O: 1 to 2 Si at 1.60–1.67 Å, 2 Eu at 2.27–2.54 Å

B) P2_1/c, 129.6 Å³ per formula unit, energy above the lowest 4 meV/atom
   Eu: 8 to 10 O at 2.28–3.23 Å
   Si: 4 O at 1.60–1.65 Å
   O: 1 to 2 Si at 1.60–1.65 Å, 1 to 3 Eu at 2.28–3.23 Å


## Polymorphs of Eu2SnS4

A) Pnma, 182.1 Å³ per formula unit, energy above the lowest 0 meV/atom
   Eu: 7 S at 2.94–3.08 Å
   Sn: 4 S at 2.39–2.41 Å
   S: 1 Sn at 2.41 Å, 4 Eu at 3.00–3.06 Å
   S: 1 Sn at 2.40 Å, 4 Eu at 3.03–3.08 Å
   S: 1 Sn at 2.39 Å, 3 Eu at 2.94–2.99 Å
B) Pbam, 168.4 Å³ per formula unit, energy above the lowest 19 meV/atom
   Eu: 7 S at 2.90–3.17 Å
   Sn: 6 S at 2.46–2.67 Å
   S: 1 Sn at 2.46 Å, 4 Eu at 2.90 Å
   S: 2 Sn at 2.67 Å, 3 Eu at 3.02–3.17 Å


## Polymorphs of Eu2Ta2O7 (±7 kJ/mol)

A) Cmc2_1, 151.5 Å³ per formula unit, energy above the lowest 0.0 kJ/mol
   Eu: 7 to 12 O at 2.46–3.22 Å
   Ta: 6 O at 1.86–2.16 Å
   O: 1 to 2 Ta at 1.86–2.16 Å, 2 to 4 Eu at 2.46–3.22 Å

B) Cmcm, 151.7 Å³ per formula unit, energy above the lowest 0.1 kJ/mol
   Eu: 6 to 12 O at 2.47–2.84 Å
   Ta: 6 O at 1.86–2.13 Å
   O: 1 to 2 Ta at 1.86–2.13 Å, 1 to 4 Eu at 2.47–2.84 Å


## Polymorphs of Eu3MoO7 (±1.7 kcal/mol)

1) Cmcm, 145.3 Å³ per formula unit, relative energy 1.8 kcal/mol; a = 10.646 Å, b = 7.282 Å, c = 7.496 Å
   Eu: 7 to 8 O at 2.23–2.64 Å
   Mo: 6 O at 1.93–1.95 Å
   O: 0 to 2 Mo at 1.93–1.95 Å, 2 to 4 Eu at 2.23–2.64 Å
2) P2_12_12_1, 146.5 Å³ per formula unit, relative energy 0.0 kcal/mol; a = 7.405 Å, b = 7.489 Å, c = 10.570 Å
   Eu: 7 to 8 O at 2.22–3.01 Å
   Mo: 6 O at 1.85–2.09 Å
   O: 0 to 2 Mo at 1.85–2.09 Å, 2 to 4 Eu at 2.22–3.01 Å


## Polymorphs of Eu3Nb (±7 meV/atom)

A) P6_3/mmc, 128.2 Å³ per formula unit, energy above the lowest 0 meV/atom; a = 7.223 Å, c = 5.676 Å
   Eu (0.175, 0.350, 0.250): 8 Eu at 3.43–3.79 Å, 4 Nb at 3.46–3.61 Å
   Nb (0.333, 0.667, 0.750): 12 Eu at 3.46–3.61 Å

B) I4/mmm, 131.5 Å³ per formula unit, energy above the lowest 13 meV/atom; a = 5.723 Å, c = 8.032 Å
   Eu (0.000, 0.500, 0.250): 10 Eu at 3.50–4.05 Å, 4 Nb at 3.50 Å
   Eu (0.000, 0.000, 0.500): 8 Eu at 3.50 Å, 6 Nb at 4.02–4.05 Å
   Nb (0.500, 0.500, 0.500): 14 Eu at 3.50–4.05 Å


## Polymorphs of Eu3NbO7 (±7 kJ/mol)

1) P2_12_12_1, 148.7 Å³ per formula unit, relative energy 6.0 kJ/mol
   Eu: 7 to 8 O at 2.23–3.16 Å
   Nb: 6 O at 1.91–2.04 Å
   O: 2 to 4 Eu at 2.23–3.16 Å, 0 to 2 Nb at 1.91–2.04 Å
2) Cmcm, 147.5 Å³ per formula unit, relative energy 9.9 kJ/mol
   Eu: 7 to 8 O at 2.23–2.66 Å
   Nb: 6 O at 1.97 Å
   O: 2 to 4 Eu at 2.23–2.66 Å, 0 to 2 Nb at 1.97 Å
3) C222_1, 149.7 Å³ per formula unit, relative energy 0.0 kJ/mol
   Eu: 7 to 8 O at 2.23–2.81 Å
   Nb: 6 O at 1.94–2.00 Å
   O: 0 to 2 Nb at 1.94–2.00 Å, 2 to 4 Eu at 2.23–2.81 Å
4) C222_1, 149.3 Å³ per formula unit, relative energy 0.2 kJ/mol
   Eu: 7 to 8 O at 2.23–2.66 Å
   Nb: 6 O at 1.96–2.00 Å
   O: 0 to 2 Nb at 1.96–2.00 Å, 2 to 4 Eu at 2.23–2.66 Å